# Relaxed crystal structures (computed, from a machine-learned potential, ±3 kJ/mol per atom)

### Li2SnV3O8
Space group P4_332 (No. 212), 56 atoms in the conventional cell
Cell: a = 8.399 Å
Li ×8; neighbours 4 O at 1.98 Å
V ×12; neighbours 6 O at 1.97–2.01 Å
Sn ×4; neighbours 6 O at 2.06 Å
O ×24; neighbours 1 Li at 1.99 Å, 2 V at 1.99–2.01 Å, 1 Sn at 2.06 Å
O ×8; neighbours 3 V at 1.97 Å, 1 Li at 1.98 Å
Volume 148.1 Å³ per formula unit, formation energy -3217 kJ/mol
Same arrangement of atoms: Li2NiTi3O8, Li2Fe3SbO8, Li2TiV3O8, Li2Co3NbO8

---

### Li4Sn3V5O16
Space group P1 (No. 1), 28 atoms in the conventional cell
Cell: a = 5.982 Å, b = 6.017 Å, c = 9.518 Å, α = 89.53 °, β = 89.68 °, γ = 60.28 °
Li ×1; neighbours 4 O at 1.96–2.11 Å
Li ×1; neighbours 4 O at 1.74–2.07 Å
Li ×1; neighbours 4 O at 1.74–2.03 Å
Li ×1; neighbours 4 O at 1.93–2.03 Å
V ×1; neighbours 6 O at 2.03–2.13 Å
V ×1; neighbours 6 O at 2.00–2.05 Å
V ×1; neighbours 6 O at 2.02–2.12 Å
V ×1; neighbours 6 O at 1.95–2.15 Å
V ×1; neighbours 6 O at 1.80–2.08 Å
Sn ×1; neighbours 6 O at 2.02–2.08 Å
Sn ×1; neighbours 6 O at 2.01–2.08 Å
Sn ×1; neighbours 6 O at 2.01–2.10 Å
O ×1; neighbours 1 Li at 1.96 Å, 2 V at 2.00–2.04 Å, 1 Sn at 2.10 Å
O ×1; neighbours 1 Li at 1.97 Å, 2 Sn at 2.05 Å, 1 V at 2.13 Å
O ×1; neighbours 1 Li at 1.96 Å, 2 Sn at 2.03 Å, 1 V at 2.05 Å
O ×1; neighbours 1 Li at 1.74 Å, 2 Sn at 2.01 Å, 1 V at 2.02 Å
O ×1; neighbours 1 Li at 1.74 Å, 2 V at 1.95–2.02 Å, 1 Sn at 2.01 Å
O ×1; neighbours 2 V at 2.02 Å, 1 Li at 2.03 Å, 1 Sn at 2.06 Å
O ×1; neighbours 2 V at 2.00–2.06 Å, 1 Li at 2.03 Å, 1 Sn at 2.07 Å
O ×1; neighbours 2 V at 2.00–2.05 Å, 1 Li at 2.01 Å, 1 Sn at 2.06 Å
O ×1; neighbours 2 Sn at 2.06 Å, 1 Li at 2.07 Å, 1 V at 2.10 Å
O ×1; neighbours 1 Li at 1.91 Å, 3 V at 1.95–2.12 Å
O ×1; neighbours 1 Li at 1.98 Å, 2 V at 2.01 Å, 1 Sn at 2.07 Å
O ×1; neighbours 1 Li at 1.96 Å, 2 V at 1.99–2.05 Å, 1 Sn at 2.07 Å
O ×1; neighbours 1 Li at 1.93 Å, 2 V at 1.96–2.05 Å, 1 Sn at 2.03 Å
O ×1; neighbours 1 Li at 1.95 Å, 2 V at 2.01–2.05 Å, 1 Sn at 2.08 Å
O ×1; neighbours 3 V at 1.80–2.15 Å, 1 Li at 2.11 Å
O ×1; neighbours 1 Li at 1.94 Å, 2 V at 2.02–2.04 Å, 1 Sn at 2.08 Å
Volume 297.5 Å³ per formula unit, formation energy -6216 kJ/mol

---

### LiSnVO4
Space group Imma (No. 74), 28 atoms in the conventional cell
Cell: a = 5.906 Å, b = 6.162 Å, c = 8.700 Å
Li ×4; neighbours 4 O at 1.98–2.10 Å
V ×4; neighbours 6 O at 2.01–2.09 Å
Sn ×4; neighbours 6 O at 2.06 Å
O ×8; neighbours 1 Li at 1.98 Å, 2 Sn at 2.07 Å, 1 V at 2.09 Å
O ×8; neighbours 2 V at 2.01 Å, 1 Sn at 2.06 Å, 1 Li at 2.10 Å
Volume 79.2 Å³ per formula unit, formation energy -1532 kJ/mol

---

### Li2SnV3O8
Space group C2/m (No. 12), 28 atoms in the conventional cell
Cell: a = 10.107 Å, b = 5.888 Å, c = 6.030 Å, β = 123.57 °
Li ×4; neighbours 4 O at 1.94–2.17 Å
V ×2; neighbours 6 O at 1.91–1.98 Å
V ×4; neighbours 6 O at 2.00–2.04 Å
Sn ×2; neighbours 6 O at 2.06 Å
O ×4; neighbours 3 V at 1.91–2.00 Å, 1 Li at 2.17 Å
O ×8; neighbours 1 Li at 1.95 Å, 2 V at 1.98–2.04 Å, 1 Sn at 2.06 Å
O ×4; neighbours 1 Li at 1.94 Å, 2 V at 2.00 Å, 1 Sn at 2.06 Å
Volume 149.5 Å³ per formula unit, formation energy -3221 kJ/mol

---

### Li2SnV2O6
Space group Cmce (No. 64), 44 atoms in the conventional cell
Cell: a = 9.015 Å, b = 5.269 Å, c = 10.069 Å
Li ×8; neighbours 4 O at 1.97–2.14 Å
V ×8; neighbours 6 O at 1.98–2.11 Å
Sn ×4; neighbours 6 O at 2.02–2.09 Å
O ×8; neighbours 2 V at 1.98 Å, 1 Sn at 2.02 Å
O ×16; neighbours 2 Li at 1.97–2.14 Å, 2 V at 2.00–2.11 Å, 1 Sn at 2.09 Å
Volume 119.6 Å³ per formula unit, formation energy -2399 kJ/mol

---

### Li2SnV3O8
Space group Cc (No. 9), 56 atoms in the conventional cell
Cell: a = 10.219 Å, b = 5.919 Å, c = 10.220 Å, β = 108.98 °
Li ×4; neighbours 4 O at 1.92–2.00 Å
Li ×4; neighbours 6 O at 2.01–2.20 Å
V ×4; neighbours 6 O at 1.89–2.11 Å, 2 V at 2.73–2.81 Å
V ×4; neighbours 6 O at 1.90–2.11 Å, 2 V at 2.77–2.81 Å
V ×4; neighbours 6 O at 1.77–2.10 Å, 2 V at 2.73–2.77 Å
Sn ×4; neighbours 4 O at 1.94–1.97 Å
O ×4; neighbours 3 V at 1.91–2.02 Å, 1 Li at 1.94 Å
O ×4; neighbours 1 Sn at 1.97 Å, 3 V at 2.10 Å
O ×4; neighbours 2 V at 1.89–1.90 Å, 2 Li at 1.92–2.04 Å
O ×4; neighbours 2 V at 1.86–1.93 Å, 2 Li at 1.93–2.14 Å
O ×4; neighbours 2 V at 1.77–2.00 Å, 2 Li at 2.00–2.20 Å
O ×4; neighbours 1 Sn at 1.95 Å, 1 Li at 2.01 Å, 2 V at 2.02–2.10 Å
O ×4; neighbours 1 Sn at 1.95 Å, 1 Li at 2.03 Å, 2 V at 2.05–2.09 Å
O ×4; neighbours 1 Sn at 1.94 Å, 2 V at 2.04 Å, 1 Li at 2.05 Å
Volume 146.2 Å³ per formula unit, formation energy -3177 kJ/mol